Polymorphs of MgV4P2O13 (computed, ±3 kcal/mol)

a) P1, 237.9 Å³ per formula unit, energy above the lowest 24.4 kcal/mol; a = 4.917 Å, b = 5.128 Å, c = 10.004 Å, α = 75.2 °, β = 78.5 °, γ = 81.9 °
   Mg: 5 O at 1.93–2.14 Å
   V: 5 to 6 O at 1.62–2.24 Å
   P: 4 O at 1.49–1.57 Å
   O: 0 to 1 P at 1.49–1.57 Å, 1 to 3 V at 1.62–2.24 Å, 0 to 1 Mg at 1.93–2.14 Å
b) P1, 223.2 Å³ per formula unit, energy above the lowest 37.3 kcal/mol; a = 5.083 Å, b = 5.170 Å, c = 8.711 Å, α = 80.6 °, β = 85.5 °, γ = 81.9 °
   Mg: 7 O at 2.06–2.30 Å
   V: 5 to 6 O at 1.64–2.41 Å
   P: 4 O at 1.50–1.58 Å
   O: 0 to 1 P at 1.50–1.58 Å, 1 to 3 V at 1.64–2.41 Å, 0 to 1 Mg at 2.06–2.30 Å
c) P1, 210.0 Å³ per formula unit, energy above the lowest 0.0 kcal/mol; a = 4.869 Å, b = 5.101 Å, c = 8.739 Å, α = 91.4 °, β = 99.2 °, γ = 101.0 °
   Mg: 6 O at 1.93–2.12 Å
   V: 6 O at 1.62–2.33 Å
   P: 4 O at 1.50–1.60 Å
   O: 0 to 1 P at 1.50–1.60 Å, 1 to 3 V at 1.62–2.33 Å, 0 to 1 Mg at 1.93–2.12 Å
d) P1, 224.5 Å³ per formula unit, energy above the lowest 39.1 kcal/mol; a = 4.968 Å, b = 5.290 Å, c = 8.792 Å, α = 80.7 °, β = 85.4 °, γ = 80.5 °
   Mg: 5 O at 1.91–2.20 Å
   V: 5 to 6 O at 1.61–2.55 Å
   P: 4 O at 1.48–1.57 Å
   O: 0 to 1 P at 1.48–1.57 Å, 1 to 3 V at 1.61–2.55 Å, 0 to 1 Mg at 1.91–2.20 Å

---

Crystal structure (±1.2 kcal/mol per atom)

Li7VP4
Space group P1 (No. 1), 24 atoms in the conventional cell
Cell: a = 4.377 Å, b = 9.154 Å, c = 10.062 Å, α = 81.78 °, β = 84.32 °, γ = 82.67 °
Li ×1; neighbours 3 P at 2.51–2.80 Å, 4 Li at 2.52–3.13 Å
Li ×1; neighbours 2 P at 2.38–2.43 Å, 5 Li at 2.92–3.05 Å
Li ×1; neighbours 6 Li at 2.40–3.20 Å, 3 P at 2.48–2.71 Å
Li ×1; neighbours 4 P at 2.44–2.82 Å, 3 Li at 2.67–2.96 Å
Li ×1; neighbours 4 P at 2.38–2.62 Å, 5 Li at 2.40–2.76 Å, 2 V at 2.86–2.96 Å
Li ×1; neighbours 5 P at 2.48–2.84 Å, 4 Li at 2.50–2.67 Å, 2 V at 2.92–3.00 Å
Li ×1; neighbours 5 P at 2.42–2.80 Å, 4 Li at 2.58–2.98 Å, 2 V at 3.08–3.33 Å
Li ×1; neighbours 4 P at 2.49–2.78 Å, 5 Li at 2.83–3.06 Å, 1 V at 2.98 Å
Li ×1; neighbours 4 P at 2.57–2.89 Å, 1 V at 2.71 Å, 4 Li at 2.72–3.13 Å
Li ×1; neighbours 5 P at 2.42–2.71 Å, 3 Li at 2.50–2.83 Å, 2 V at 2.77–3.22 Å
Li ×1; neighbours 2 P at 2.51 Å, 2 Li at 2.84–2.89 Å
Li ×1; neighbours 6 P at 2.48–2.89 Å, 4 Li at 2.62–3.02 Å, 4 V at 2.89–3.37 Å
Li ×1; neighbours 3 P at 2.48–2.60 Å, 7 Li at 2.52–3.20 Å, 1 V at 3.50 Å
Li ×1; neighbours 4 P at 2.44–2.58 Å, 6 Li at 2.67–3.06 Å, 2 V at 3.37–3.47 Å
V ×1; neighbours 6 P at 2.38–2.64 Å, 8 Li at 2.71–3.47 Å
V ×1; neighbours 5 P at 2.27–2.66 Å, 9 Li at 2.77–3.50 Å
P ×1; neighbours 1 P at 2.21 Å, 2 V at 2.27 Å, 5 Li at 2.44–2.80 Å
P ×1; neighbours 8 Li at 2.38–2.60 Å
P ×1; neighbours 1 P at 2.22 Å, 6 Li at 2.42–2.80 Å, 2 V at 2.56–2.61 Å
P ×1; neighbours 1 P at 2.22 Å, 2 V at 2.48 Å, 6 Li at 2.48–2.89 Å
P ×1; neighbours 1 P at 2.21 Å, 7 Li at 2.43–2.78 Å, 1 V at 2.66 Å
P ×1; neighbours 1 P at 2.27 Å, 8 Li at 2.42–2.84 Å, 1 V at 2.64 Å
P ×1; neighbours 1 P at 2.27 Å, 1 V at 2.38 Å, 6 Li at 2.44–2.89 Å
P ×1; neighbours 8 Li at 2.48–2.85 Å, 2 V at 2.56–2.62 Å
Volume 197.2 Å³ per formula unit, formation energy -137 kcal/mol

---

Polymorphs of Li11V8P12O48 (±7 meV/atom)

a) P1, 885.9 Å³ per formula unit, relative energy 0 meV/atom; a = 8.568 Å, b = 8.624 Å, c = 11.990 Å, α = 90.3 °, β = 90.2 °, γ = 90.4 °
   Li: 4 to 5 O at 1.85–2.23 Å
   V: 6 O at 1.81–2.13 Å
   P: 4 O at 1.49–1.56 Å
   O: 1 P at 1.49–1.56 Å, 1 V at 1.81–2.13 Å, 0 to 2 Li at 1.85–2.23 Å
b) P1, 876.9 Å³ per formula unit, relative energy 4 meV/atom; a = 8.564 Å, b = 8.591 Å, c = 11.921 Å, α = 90.8 °, β = 90.1 °, γ = 90.6 °
   Li: 4 to 5 O at 1.90–2.47 Å
   V: 6 O at 1.80–2.11 Å
   P: 4 O at 1.49–1.57 Å
   O: 1 P at 1.49–1.57 Å, 1 V at 1.80–2.11 Å, 0 to 2 Li at 1.90–2.47 Å